Isostructural TiRC2, R = V, Nb and Ta, R-3m (No. 166) (computed, ±5 kJ/mol per atom)

compound: TiVC2, TiNbC2, TiTaC2
a (Å): 2.985, 3.108, 3.106
c (Å): 14.687, 15.193, 15.165
volume per formula unit (Å³): 37.8, 42.4, 42.2
R–C distance (Å): 2.09, 2.21, 2.20
formation energy from the elements (kJ/mol): -271, -317, -338

* * *

Isostructural EVP, E = Ti, Zr and Hf, Pnma (No. 62) (±0.05 eV per atom)

compound	a (Å)	b (Å)	c (Å)	volume per formula unit (Å³)	E–P distance (Å)	energy of formation (eV per formula unit)
TiVP	6.335	3.338	7.646	40.4	2.52	-3.36
ZrVP	6.577	3.511	7.881	45.5	2.66	-3.63
HfVP	6.536	3.474	7.837	44.5	2.63	-3.51

* * *

Isostructural HgQ, Q = O, Se and Te, Fm-3m (No. 225) (±0.03 eV/atom)

- HgO: a 4.816 Å, volume per formula unit 27.9 Å³, Q–Hg distance 2.41 Å, energy of formation -0.342 eV/atom
- HgSe: a 5.661 Å, volume per formula unit 45.4 Å³, Q–Hg distance 2.83 Å, energy of formation -0.151 eV/atom
- HgTe: a 6.000 Å, volume per formula unit 54.0 Å³, Q–Hg distance 3.00 Å, energy of formation -0.096 eV/atom

* * *

Isostructural X2HgTl, X = La, Pr, Pm, Tb, Ho, Tm and Lu, Fm-3m (No. 225) (±0.05 eV/atom)

{"compound": "La2HgTl", "a (Å)": "7.797", "X–Hg distance (Å)": "3.38", "formation energy (eV/atom)": "-0.589"}
{"compound": "Pr2HgTl", "a (Å)": "7.647", "X–Hg distance (Å)": "3.31", "formation energy (eV/atom)": "-0.600"}
{"compound": "Pm2HgTl", "a (Å)": "7.567", "X–Hg distance (Å)": "3.28", "formation energy (eV/atom)": "-0.603"}
{"compound": "Tb2HgTl", "a (Å)": "7.439", "X–Hg distance (Å)": "3.22", "formation energy (eV/atom)": "-0.590"}
{"compound": "Ho2HgTl", "a (Å)": "7.384", "X–Hg distance (Å)": "3.20", "formation energy (eV/atom)": "-0.579"}
{"compound": "Tm2HgTl", "a (Å)": "7.348", "X–Hg distance (Å)": "3.18", "formation energy (eV/atom)": "-0.550"}
{"compound": "Lu2HgTl", "a (Å)": "7.283", "X–Hg distance (Å)": "3.15", "formation energy (eV/atom)": "-0.521"}